# Reaction energies between solids at 0 K (calculated)

2 CaS + ZrF4 = 2 CaF2 + ZrS2   -24 ± 5 kcal/mol
MgTe + ZnF2 = MgF2 + ZnTe   -63 ± 3 kcal/mol
3 BaF2 + Al2Se3 = 3 BaSe + 2 AlF3   -64 ± 10 kcal/mol
3 Na2S + La2Te3 = 3 Na2Te + La2S3   -40 ± 10 kcal/mol
Al2S3 + 2 ScBr3 = 2 AlBr3 + Sc2S3   -1 ± 7 kcal/mol
3 Rb2Te + 2 YBr3 = 6 RbBr + Y2Te3   -109 ± 12 kcal/mol

MgS + BaO ⟶ MgO + BaS   -45 ± 2 kcal/mol
2 NaBr + MgI2 ⟶ 2 NaI + MgBr2   -3 ± 1.2 kcal/mol
4 RbF + HfBr4 ⟶ 4 RbBr + HfF4   -133 ± 2 kcal/mol
2 GaN + Gd2Se3 ⟶ Ga2Se3 + 2 GdN   66 ± 7 kcal/mol

Na2Se + CaI2 ⟶ 2 NaI + CaSe   -1.26 ± 0.18 eV
3 Na2Se + Lu2S3 ⟶ 3 Na2S + Lu2Se3   0.95 ± 0.4 eV

2 ZnO + HfSe2 ⟶ 2 ZnSe + HfO2
Formation energies (eV): ZnO -3.652; HfSe2 -4.607; ZnSe -1.846; HfO2 -11.631.
ΔE = 2×(-1.846) + 1×(-11.631) − 2×(-3.652) − 1×(-4.607) ≈ -3.41 ± 0.2 eV

BeI2 + ZnSe ⟶ BeSe + ZnI2
Formation energies (eV): BeI2 -2.18; ZnSe -1.85; BeSe -2.11; ZnI2 -2.25.
ΔE = 1×(-2.11) + 1×(-2.25) − 1×(-2.18) − 1×(-1.85) = -0.33 ± 0.15 eV

3 CaTe + Zn3N2 = Ca3N2 + 3 ZnTe   361 ± 40 kJ/mol
3 BeS + 2 LaN = Be3N2 + La2S3   -485 ± 30 kJ/mol
Li2Te + SrI2 = 2 LiI + SrTe   -19 ± 17 kJ/mol

3 Ag2Te + 2 AlF3 -> 6 AgF + Al2Te3
Formation energies (eV): Ag2Te -0.341; AlF3 -15.703; AgF -2.115; Al2Te3 -2.827.
ΔE = 6×(-2.115) + 1×(-2.827) − 3×(-0.341) − 2×(-15.703) ≈ 16.91 ± 0.5 eV

3 SrS + 2 YBr3 -> 3 SrBr2 + Y2S3
Formation energies (eV): SrS -4.971; YBr3 -8.644; SrBr2 -7.359; Y2S3 -12.183.
ΔE = 3×(-7.359) + 1×(-12.183) − 3×(-4.971) − 2×(-8.644) ≈ -2.06 ± 0.3 eV